## Crystal structures (computed, from a machine-learned potential, ±0.7 kcal/mol per atom)

### K2HoF5
Space group Pnma (No. 62), 32 atoms in the conventional cell
Cell: a = 10.677 Å, b = 7.232 Å, c = 6.526 Å
K ×8; neighbours 9 F at 2.62–3.36 Å
Ho ×4; neighbours 7 F at 2.18–2.27 Å
F ×4; neighbours 1 Ho at 2.19 Å, 4 K at 2.63–2.71 Å
F ×4; neighbours 1 Ho at 2.18 Å, 4 K at 2.73–2.82 Å
F ×4; neighbours 1 Ho at 2.18 Å, 4 K at 2.62–2.71 Å
F ×8; neighbours 2 Ho at 2.25–2.27 Å, 3 K at 2.73–3.36 Å
Volume 126.0 Å³ per formula unit, formation energy -691 kcal/mol

### KHo3F10
Space group Fm-3m (No. 225), 112 atoms in the conventional cell
Cell: a = 11.515 Å
K ×8; neighbours 16 F at 2.75–3.19 Å
Ho ×24; neighbours 8 F at 2.20–2.34 Å
F ×48; neighbours 2 Ho at 2.20 Å, 2 K at 3.19 Å
F ×32; neighbours 3 Ho at 2.34 Å, 1 K at 2.75 Å
Volume 190.8 Å³ per formula unit, formation energy -1369 kcal/mol
Same arrangement of atoms: KYb3F10, RbEu3F10, KLu3F10, KTb3F10

### NaLiHo2F8
Space group Cmcm (No. 63), 48 atoms in the conventional cell
Cell: a = 10.424 Å, b = 8.256 Å, c = 7.003 Å
Na ×4; neighbours 7 F at 2.21–2.53 Å
Li ×4; neighbours 6 F at 1.90–2.22 Å
Ho ×8; neighbours 8 F at 2.19–2.43 Å
F ×4; neighbours 2 Li at 1.90 Å, 2 Ho at 2.43 Å
F ×16; neighbours 1 Li at 2.22 Å, 2 Ho at 2.24–2.32 Å, 1 Na at 2.30 Å
F ×4; neighbours 1 Na at 2.21 Å, 2 Ho at 2.22 Å
F ×8; neighbours 2 Ho at 2.19–2.21 Å, 1 Na at 2.53 Å
Volume 150.7 Å³ per formula unit, formation energy -1103 kcal/mol

### HoMoO4F
Space group P2_1/c (No. 14), 28 atoms in the conventional cell
Cell: a = 5.174 Å, b = 12.233 Å, c = 6.615 Å, β = 113.10 °
Ho ×4; neighbours 2 F at 2.21–2.28 Å, 6 O at 2.29–2.40 Å
Mo ×4; neighbours 4 O at 1.72–1.81 Å, 1 F at 2.61 Å
O ×4; neighbours 1 Mo at 1.81 Å, 2 Ho at 2.33–2.40 Å
O ×4; neighbours 1 Mo at 1.74 Å, 1 Ho at 2.29 Å
O ×4; neighbours 1 Mo at 1.81 Å, 2 Ho at 2.36 Å
O ×4; neighbours 1 Mo at 1.72 Å, 1 Ho at 2.36 Å
F ×4; neighbours 2 Ho at 2.21–2.28 Å, 1 Mo at 2.61 Å
Volume 96.3 Å³ per formula unit, formation energy -483 kcal/mol

### NaHo2F7
Space group P1 (No. 1), 10 atoms in the conventional cell
Cell: a = 4.190 Å, b = 4.242 Å, c = 8.759 Å, α = 101.23 °, β = 90.88 °, γ = 102.35 °
Na ×1; neighbours 6 F at 2.26–2.59 Å
Ho ×1; neighbours 7 F at 2.09–2.47 Å
Ho ×1; neighbours 7 F at 2.11–2.46 Å
F ×1; neighbours 1 Ho at 2.09 Å, 2 Na at 2.29–2.59 Å
F ×1; neighbours 3 Ho at 2.23–2.46 Å
F ×1; neighbours 2 Ho at 2.14 Å
F ×1; neighbours 2 Ho at 2.24–2.30 Å, 1 Na at 2.37 Å
F ×1; neighbours 2 Ho at 2.23 Å, 1 Na at 2.43 Å
F ×1; neighbours 3 Ho at 2.21–2.47 Å
F ×1; neighbours 1 Ho at 2.11 Å, 2 Na at 2.26–2.32 Å
Volume 148.9 Å³ per formula unit, formation energy -927 kcal/mol

### Na5Ho4Si4O16F
Space group I-4 (No. 82), 60 atoms in the conventional cell
Cell: a = 11.514 Å, c = 5.374 Å
Na ×8; neighbours 7 O at 2.33–2.85 Å
Na ×2; neighbours 8 O at 2.53–2.79 Å, 2 F at 2.69 Å
Ho ×8; neighbours 7 O at 2.25–2.49 Å, 1 F at 2.49 Å
Si ×8; neighbours 4 O at 1.62–1.64 Å
O ×8; neighbours 1 Si at 1.62 Å, 4 Na at 2.33–2.85 Å, 1 Ho at 2.39 Å
O ×8; neighbours 1 Si at 1.62 Å, 2 Ho at 2.30–2.34 Å, 2 Na at 2.53–2.82 Å
O ×8; neighbours 1 Si at 1.62 Å, 2 Ho at 2.25–2.32 Å, 2 Na at 2.62–2.79 Å
O ×8; neighbours 1 Si at 1.64 Å, 1 Na at 2.33 Å, 2 Ho at 2.34–2.49 Å
F ×2; neighbours 4 Ho at 2.49 Å, 2 Na at 2.69 Å
Volume 356.3 Å³ per formula unit, formation energy -2282 kcal/mol
Same arrangement of atoms: Na5Y4Si4O16F, Na5Sm4Si4O16F, Na5Gd4Si4O16F

### Rb2NaHoF6
Space group Fm-3m (No. 225), 40 atoms in the conventional cell
Cell: a = 8.795 Å
Rb ×8; neighbours 12 F at 3.11 Å
Na ×4; neighbours 6 F at 2.24 Å
Ho ×4; neighbours 6 F at 2.15 Å
F ×24; neighbours 1 Ho at 2.15 Å, 1 Na at 2.24 Å, 4 Rb at 3.11 Å
Volume 170.1 Å³ per formula unit, formation energy -824 kcal/mol
Same arrangement of atoms: K2LiBiI6, K2TlHgCl6, Rb2AgPrF6, Cs2NaSbCl6

### HoOF
Space group R-3m (No. 166), 18 atoms in the conventional cell
Cell: a = 3.776 Å, c = 18.805 Å
Ho ×6; neighbours 4 O at 2.25 Å, 4 F at 2.41 Å
O ×6; neighbours 4 Ho at 2.25 Å
F ×6; neighbours 4 Ho at 2.41 Å
Volume 38.7 Å³ per formula unit, formation energy -290 kcal/mol
Same arrangement of atoms: PrOF, EuOF, SmOF, ThNF